# Average voltages against Li, lowest structures at 0 K (computed, from a machine-learned potential, ±0.18 V)

composition without Li,step,Li per unit of it,voltage against Li metal (V)
CoNi9O20,Li8CoNi9O20 to Li10CoNi9O20,8 to 10,3.84

* * *

composition without Li  step                   Li per unit of it  voltage against Li metal (V)  ± (V)
CoO2                    LiCo2O4 to LiCoO2      0.5 to 1           3.79                          0.13
CoO2                    LiCoO2 to Li2CoO2      1 to 2             1.60                          0.12
CoO4                    Li17Co3O12 to Li6CoO4  5.67 to 6          2.70                          0.3
CoPO4                   CoPO4 to LiCoPO4       0 to 1             4.61                          0.13
CoP2O7                  LiCoP2O7 to Li2CoP2O7  1 to 2             4.48                          0.14

* * *

# Average voltages against Li, lowest structures at 0 K (±0.13 V)

composition without Li	step	Li per unit of it	voltage against Li metal (V)
CoP3O9	CoP3O9 to LiCoP3O9	0 to 1	5.25
CoP4O12	LiCoP4O12 to Li2CoP4O12	1 to 2	4.94
CoSnO4	LiCoSnO4 to Li2CoSnO4	1 to 2	2.68
CoTiO4	LiCoTiO4 to Li2CoTiO4	1 to 2	2.77
CoVO4	CoVO4 to LiCoVO4	0 to 1	3.91
CoVO4	LiCoVO4 to Li2CoVO4	1 to 2	2.18
CoV3O8	CoV3O8 to Li2CoV3O8	0 to 2	2.88
CoV3O8	Li2CoV3O8 to Li4CoV3O8	2 to 4	2.43

* * *

# Average voltages against Li, lowest structures at 0 K (±0.17 V)

composition without Li  step                        Li per unit of it  voltage against Li metal (V)
Co2Cr3O12               Co2Cr3O12 to Li2Co2Cr3O12   0 to 2             4.34
Co2NiO6                 Li5Co4Ni2O12 to Li3Co2NiO6  2.5 to 3           3.95

* * *

# Average voltages against Li, lowest structures at 0 K (±0.18 V)

composition without Li  step                          Li per unit of it  voltage against Li metal (V)
Co2Ni3O10               Li4Co2Ni3O10 to Li5Co2Ni3O10  4 to 5             3.96
Co2P3O10                Co2P3O10 to LiCo2P3O10        0 to 1             5.15
Co2P5O15                Co2P5O15 to LiCo2P5O15        0 to 1             5.18

* * *

# Average voltages against Li, lowest structures at 0 K (±0.15 V)

composition without Li,step,Li per unit of it,voltage against Li metal (V)
Co2P5O16,LiCo2P5O16 to Li3Co2P5O16,1 to 3,4.69